Relaxed crystal structures (computed, ±0.05 eV per atom)

### Li4CrS4
Space group Pnma (No. 62), 36 atoms in the conventional cell
Cell: a = 14.031 Å, b = 7.645 Å, c = 6.071 Å
Li ×4 at 0.5000 0.0000 0.0000
Li ×4 at 0.4125 0.2500 0.3718
Li ×8 at 0.3218 0.4973 0.8065
Cr ×4 at 0.4118 0.7500 0.3504
S ×4 at 0.4388 0.2500 0.7665
S ×4 at 0.4162 0.7500 0.7088
S ×8 at 0.3439 0.5141 0.2188
Volume 162.8 Å³ per formula unit, formation energy -10.54 eV per formula unit

### LiCrP4O12
Space group C2/c (No. 15), 72 atoms in the conventional cell
Cell: a = 7.853 Å, b = 11.113 Å, c = 9.356 Å, β = 93.10 °
Li ×4 at 0.5000 0.6726 0.7500
Cr ×4 at 0.5000 0.6141 0.2500
P ×8 at 0.4404 0.8255 0.4604
P ×8 at 0.2374 0.0414 0.5297
O ×8 at 0.4103 0.9081 0.0993
O ×8 at 0.5115 0.2173 0.3962
O ×8 at 0.1224 0.0201 0.6507
O ×8 at 0.3806 0.2592 0.8439
O ×8 at 0.8296 0.8797 0.5886
O ×8 at 0.7142 0.9188 0.0413
Volume 203.8 Å³ per formula unit, formation energy -44.34 eV per formula unit

### ZnGeAs2
Space group R3m (No. 160), 12 atoms in the conventional cell
Cell: a = 4.006 Å, c = 19.459 Å
Zn ×3 at 0.0000 0.0000 0.4908
Ge ×3 at 0.6667 0.3333 0.3414
As ×3 at 0.6667 0.3333 0.4628
As ×3 at 0.0000 0.0000 0.6217
Volume 90.1 Å³ per formula unit, formation energy -0.56 eV per formula unit

### RbMo3P2O14
Space group P2_1/m (No. 11), 40 atoms in the conventional cell
Cell: a = 8.911 Å, b = 6.388 Å, c = 10.622 Å, β = 111.07 °
Rb ×2 at 0.5189 0.2500 0.7530
Mo ×2 at 0.2396 0.2500 0.3276
Mo ×2 at 0.8471 0.2500 0.3826
Mo ×2 at 0.2242 0.2500 0.0083
P ×2 at 0.8919 0.2500 0.7010
P ×2 at 0.8600 0.2500 0.0670
O ×2 at 0.0685 0.2500 0.3877
O ×2 at 0.4038 0.2500 0.4684
O ×4 at 0.2170 0.9393 0.3089
O ×2 at 0.3410 0.2500 0.2017
O ×2 at 0.3766 0.2500 0.9524
O ×4 at 0.7331 0.4643 0.3766
O ×4 at 0.2067 0.9398 0.0238
O ×2 at 0.0341 0.2500 0.8340
O ×2 at 0.9565 0.2500 0.5852
O ×2 at 0.7975 0.2500 0.1828
O ×2 at 0.0434 0.2500 0.1179
Volume 282.1 Å³ per formula unit, formation energy -44.65 eV per formula unit

### CoV2H4O8
Space group Pnma (No. 62), 60 atoms in the conventional cell
Cell: a = 5.555 Å, b = 10.618 Å, c = 11.807 Å
V ×8 at 0.1953 0.0314 0.6754
Co ×4 at 0.0176 0.7500 0.5410
H ×4 at 0.0466 0.7500 0.9169
H ×8 at 0.1159 0.1778 0.9034
H ×4 at 0.1640 0.7500 0.7944
O ×8 at 0.0041 0.0724 0.7934
O ×8 at 0.1119 0.1132 0.5649
O ×4 at 0.1512 0.2500 0.9518
O ×8 at 0.1658 0.6205 0.6485
O ×4 at 0.1961 0.7500 0.8747
Volume 174.1 Å³ per formula unit, formation energy -25.91 eV per formula unit

### CaCdTl2
Space group Fm-3m (No. 225), 16 atoms in the conventional cell
Cell: a = 7.391 Å
Ca ×4 at 0.0000 0.5000 0.0000
Tl ×8 at 0.7500 0.7500 0.2500
Cd ×4 at 0.0000 0.5000 0.5000
Volume 100.9 Å³ per formula unit, formation energy -1.09 eV per formula unit